## Crystal structures (calculated, ±0.05 eV/atom)

Na2MgTiO3
Space group Pm (No. 6), 7 atoms in the conventional cell
Cell: a = 5.414 Å, b = 3.035 Å, c = 5.673 Å, β = 108.65 °
Na ×1 at 0.6184 0.5000 0.5328
Na ×1 at 0.1401 0.0000 0.5384
Mg ×1 at 0.6065 0.0000 0.0114
Ti ×1 at 0.1322 0.5000 0.0228
O ×1 at 0.3484 0.0000 0.2262
O ×1 at 0.9048 0.0000 0.8405
O ×1 at 0.3902 0.5000 0.8279
Volume 88.3 Å³ per formula unit, formation energy -2.213 eV/atom

HoNi2Sb2
Space group P4/nmm (No. 129), 10 atoms in the conventional cell, origin choice 2
Cell: a = 4.323 Å, c = 10.095 Å
Ho ×2 at 0.2500 0.2500 0.2332
Ni ×2 at 0.2500 0.7500 0.0000
Ni ×2 at 0.2500 0.2500 0.6294
Sb ×2 at 0.2500 0.7500 0.5000
Sb ×2 at 0.2500 0.2500 0.8707
Volume 94.3 Å³ per formula unit, formation energy -0.658 eV/atom

LiSbP2O7
Space group P2_1/c (No. 14), 88 atoms in the conventional cell
Cell: a = 8.270 Å, b = 16.939 Å, c = 8.390 Å, β = 93.29 °
Li ×4 at 0.7016 0.9276 0.2105
Li ×4 at 0.8469 0.2437 0.3698
Sb ×4 at 0.6334 0.3820 0.0958
Sb ×4 at 0.8901 0.6353 0.3792
P ×4 at 0.5274 0.2994 0.4644
P ×4 at 0.7796 0.5798 0.0423
P ×4 at 0.7282 0.1008 0.1992
P ×4 at 0.9797 0.8203 0.3399
O ×4 at 0.5069 0.2147 0.5256
O ×4 at 0.6164 0.9307 0.4535
O ×4 at 0.5895 0.1541 0.1232
O ×4 at 0.6581 0.3020 0.3471
O ×4 at 0.6287 0.8389 0.0872
O ×4 at 0.6754 0.0909 0.3679
O ×4 at 0.7895 0.6522 0.1556
O ×4 at 0.8495 0.5096 0.1258
O ×4 at 0.7497 0.0252 0.1145
O ×4 at 0.8734 0.7512 0.3905
O ×4 at 0.8838 0.1541 0.2047
O ×4 at 0.8855 0.8963 0.3905
O ×4 at 0.8584 0.3152 0.0624
O ×4 at 0.0009 0.8255 0.1652
Volume 146.7 Å³ per formula unit, formation energy -2.257 eV/atom

YLuCu2
Space group Fm-3m (No. 225), 16 atoms in the conventional cell
Cell: a = 6.841 Å
Y ×4 at 0.5000 0.5000 0.0000
Lu ×4 at 0.5000 0.0000 0.0000
Cu ×8 at 0.2500 0.7500 0.7500
Volume 80.0 Å³ per formula unit, formation energy -0.232 eV/atom

SbP2O7
Space group P1 (No. 1), 20 atoms in the conventional cell
Cell: a = 4.796 Å, b = 6.999 Å, c = 8.454 Å, α = 91.99 °, β = 90.07 °, γ = 108.25 °
Sb ×1 at 0.2255 0.7092 0.4553
Sb ×1 at 0.7733 0.2600 0.9434
P ×1 at 0.4007 0.5380 0.1295
P ×1 at 0.1838 0.0948 0.6912
P ×1 at 0.8043 0.9150 0.2574
P ×1 at 0.6106 0.4645 0.6243
O ×1 at 0.0570 0.8274 0.2902
O ×1 at 0.1542 0.8840 0.6182
O ×1 at 0.1690 0.5130 0.0057
O ×1 at 0.2826 0.5140 0.3009
O ×1 at 0.4070 0.5958 0.6195
O ×1 at 0.6128 0.8899 0.4075
O ×1 at 0.6052 0.7673 0.1238
O ×1 at 0.4200 0.2435 0.5776
O ×1 at 0.3174 0.1185 0.8549
O ×1 at 0.5907 0.4039 0.1112
O ×1 at 0.7362 0.4808 0.7889
O ×1 at 0.8387 0.5176 0.4936
O ×1 at 0.9060 0.1198 0.2009
O ×1 at 0.9049 0.1431 0.6828
Volume 134.7 Å³ per formula unit, formation energy -2.159 eV/atom

Tl4Hg3Sb2As8S20
Space group Aea2 (No. 41), 148 atoms in the conventional cell
Cell: a = 11.246 Å, b = 23.244 Å, c = 13.313 Å
Tl ×8 at 0.5617 0.2274 0.2475
Tl ×8 at 0.2978 0.3876 0.2446
Hg ×8 at 0.5719 0.4420 0.4960
Hg ×4 at 0.0000 0.5000 0.4997
Sb ×8 at 0.2902 0.1577 0.5063
As ×8 at 0.8990 0.4461 0.2579
As ×8 at 0.9055 0.1976 0.4946
As ×8 at 0.6099 0.2066 0.4986
As ×8 at 0.3964 0.0485 0.7399
S ×8 at 0.8254 0.0002 0.3753
S ×8 at 0.2477 0.3650 0.4956
S ×8 at 0.9789 0.3334 0.6085
S ×8 at 0.9852 0.4082 0.3936
S ×8 at 0.2535 0.1188 0.7411
S ×8 at 0.6882 0.2658 0.6164
S ×8 at 0.9746 0.3429 0.8845
S ×8 at 0.6810 0.0056 0.6184
S ×8 at 0.5253 0.0920 0.1442
S ×8 at 0.1704 0.2355 0.8841
Volume 870.0 Å³ per formula unit, formation energy -0.259 eV/atom

La5S8
Space group C2 (No. 5), 26 atoms in the conventional cell
Cell: a = 12.157 Å, b = 8.676 Å, c = 8.614 Å, β = 133.64 °
La ×4 at 0.1229 0.1158 0.8751
La ×2 at 0.0000 0.4923 0.0000
La ×4 at 0.2615 0.8862 0.3989
S ×4 at 0.9124 0.4373 0.2315
S ×4 at 0.1690 0.2018 0.2436
S ×4 at 0.9386 0.7993 0.0818
S ×4 at 0.3172 0.5632 0.3922
Volume 328.8 Å³ per formula unit, formation energy -2.300 eV/atom

LiBF4
Space group P3_121 (No. 152), 18 atoms in the conventional cell
Cell: a = 4.787 Å, c = 10.878 Å
Li ×3 at 0.0000 0.4564 0.6667
B ×3 at 0.5485 0.5485 0.5000
F ×6 at 0.5756 0.9114 0.9323
F ×6 at 0.2584 0.4123 0.1318
Volume 72.0 Å³ per formula unit, formation energy -3.213 eV/atom